# Median bond lengths in relaxed crystals (calculated, from a machine-learned potential)

bond,neighbours,"average length, median (Å)","average length, middle 80% (Å)",crystals,example
Tc(VII)–O,4,1.72,1.72–1.77,5,Tc2O7